# Crystal structure (computed, ±0.15 kcal/mol per atom)

C
Space group Cmmm (No. 65), 16 atoms in the conventional cell
Cell: a = 4.227 Å, b = 8.727 Å, c = 2.503 Å
C ×8 at 0.3150 0.1667 0.0000; neighbours 4 C at 1.53–1.56 Å
C ×8 at 0.3152 0.4108 0.5000; neighbours 4 C at 1.53–1.56 Å
Volume 5.8 Å³ per formula unit, formation energy 3 kcal/mol

---

# Crystal structures (±0.05 eV/atom)

### MgB7
Space group Imma (No. 74), 64 atoms in the conventional cell
Cell: a = 5.948 Å, b = 10.415 Å, c = 8.076 Å
Mg ×4 at 0.2500 0.2500 0.7500; neighbours 16 B at 2.16–2.81 Å, 4 Mg at 2.97–3.45 Å
Mg ×4 at 0.5000 0.2500 0.3646; neighbours 10 B at 2.32–2.75 Å, 4 Mg at 3.45–3.50 Å
B ×8 at 0.5000 0.3581 0.6152; neighbours 3 B at 1.74–1.79 Å, 3 Mg at 2.16–2.32 Å
B ×16 at 0.2470 0.4220 0.5446; neighbours 6 B at 1.74–1.84 Å, 2 Mg at 2.44–2.75 Å
B ×8 at 0.0000 0.5828 0.3237; neighbours 6 B at 1.79–1.84 Å, 2 Mg at 2.37 Å
B ×8 at 0.0000 0.3336 0.4754; neighbours 6 B at 1.74–1.84 Å, 2 Mg at 2.81 Å
B ×16 at 0.1557 0.4364 0.3365; neighbours 6 B at 1.77–1.85 Å, 1 Mg at 2.69 Å
Volume 62.5 Å³ per formula unit, formation energy -0.152 eV/atom

---

### Mo3WTe2Se2S4
Space group P3m1 (No. 156), 12 atoms in the conventional cell
Cell: a = 3.262 Å, c = 35.151 Å
Te ×1 at 0.3333 0.6667 0.3376; neighbours 3 Mo at 2.68 Å, 6 Te at 3.26 Å
Te ×1 at 0.3333 0.6667 0.2293; neighbours 3 Mo at 2.68 Å, 6 Te at 3.26 Å
Mo ×1 at 0.3333 0.6667 0.0949; neighbours 6 S at 2.42 Å
Mo ×1 at 0.6667 0.3333 0.2835; neighbours 6 Te at 2.68 Å, 6 Mo at 3.26 Å
Mo ×1 at 0.6667 0.3333 0.6516; neighbours 6 Se at 2.52 Å
W ×1 at 0.3333 0.6667 0.4729; neighbours 6 S at 2.43 Å
Se ×1 at 0.3333 0.6667 0.6990; neighbours 3 Mo at 2.52 Å
Se ×1 at 0.3333 0.6667 0.6041; neighbours 3 Mo at 2.52 Å
S ×1 at 0.6667 0.3333 0.0515; neighbours 3 Mo at 2.42 Å
S ×1 at 0.6667 0.3333 0.4293; neighbours 3 W at 2.43 Å
S ×1 at 0.6667 0.3333 0.1384; neighbours 3 Mo at 2.43 Å
S ×1 at 0.6667 0.3333 0.5166; neighbours 3 W at 2.43 Å
Volume 324.0 Å³ per formula unit, formation energy -0.664 eV/atom

---

### Na2H5PO6
Space group Pbca (No. 61), 112 atoms in the conventional cell
Cell: a = 6.756 Å, b = 15.072 Å, c = 11.670 Å
Na ×8 at 0.2047 0.2742 0.7103; neighbours 6 O at 2.33–3.04 Å
Na ×8 at 0.2196 0.0003 0.5782; neighbours 5 O at 2.20–2.79 Å
P ×8 at 0.3755 0.1669 0.9576; neighbours 4 O at 1.52–1.60 Å
H ×8 at 0.5576 0.0810 0.6330; neighbours 1 O at 0.98 Å
H ×8 at 0.4436 0.1023 0.7455; neighbours 1 O at 0.98 Å
H ×8 at 0.0089 0.7955 0.0233; neighbours 1 O at 0.99 Å
H ×8 at 0.9758 0.6105 0.1448; neighbours 1 O at 0.99 Å
H ×8 at 0.0076 0.5584 0.2592; neighbours 1 O at 0.97 Å
O ×8 at 0.1683 0.1295 0.9823; neighbours 1 P at 1.54 Å, 2 Na at 2.38–3.04 Å
O ×8 at 0.4068 0.1938 0.8338; neighbours 1 P at 1.52 Å, 2 Na at 2.33–2.40 Å
O ×8 at 0.5297 0.1016 0.0003; neighbours 1 P at 1.52 Å, 2 Na at 2.20–2.45 Å
O ×8 at 0.3811 0.2531 0.0372; neighbours 1 H at 0.99 Å, 1 P at 1.60 Å, 1 Na at 2.38 Å
O ×8 at 0.4730 0.0537 0.6919; neighbours 2 H at 0.98 Å, 1 Na at 2.31 Å
O ×8 at 0.4774 0.3833 0.7244; neighbours 2 H at 0.97 Å, 3 Na at 2.38–2.79 Å
Volume 148.5 Å³ per formula unit, formation energy -1.763 eV/atom